# Crystal structure (computed, ±0.03 eV/atom)

### Ag5Te2Br
Space group Pnma (No. 62), 64 atoms in the conventional cell
Cell: a = 7.641 Å, b = 13.857 Å, c = 13.768 Å
Ag ×8 at 0.7169 0.8525 0.7062
Ag ×4 at 0.9390 0.7500 0.5700
Ag ×8 at 0.6225 0.5702 0.9189
Ag ×8 at 0.5096 0.3582 0.8878
Ag ×4 at 0.8583 0.2500 0.8799
Ag ×8 at 0.1256 0.1015 0.9278
Te ×8 at 0.7184 0.9093 0.5104
Te ×4 at 0.7381 0.2500 0.6880
Te ×4 at 0.2910 0.7500 0.6257
Br ×8 at 0.9755 0.9995 0.7551
Volume 182.2 Å³ per formula unit, formation energy -0.205 eV/atom

---

# Crystal structures (±0.05 eV per atom)

AgW6Br14
Space group Pn-3 (No. 201), 84 atoms in the conventional cell, origin choice 2
Cell: a = 13.306 Å
Ag ×4 at 0.0000 0.5000 0.5000
W ×24 at 0.6334 0.4727 0.5343
Br ×8 at 0.6396 0.6396 0.6396
Br ×24 at 0.6919 0.5702 0.3747
Br ×24 at 0.8152 0.4310 0.5840
Volume 589.0 Å³ per formula unit, formation energy -11.02 eV per formula unit

Cs2Ag2CaH4C6N6S6O2
Space group P2_1/c (No. 14), 58 atoms in the conventional cell
Cell: a = 7.931 Å, b = 18.733 Å, c = 7.612 Å, β = 94.02 °
Cs ×4 at 0.7410 0.1136 0.0359
Ca ×2 at 0.0000 0.0000 0.5000
Ag ×4 at 0.2718 0.2180 0.9712
H ×4 at 0.6519 0.0418 0.4877
H ×4 at 0.6367 0.9743 0.3699
C ×4 at 0.1796 0.0619 0.1178
C ×4 at 0.0003 0.3213 0.1417
C ×4 at 0.5314 0.3473 0.0462
S ×4 at 0.3024 0.0822 0.9600
S ×4 at 0.0548 0.2394 0.2041
S ×4 at 0.5402 0.2820 0.9017
N ×4 at 0.0890 0.0454 0.2262
N ×4 at 0.9620 0.3796 0.1013
N ×4 at 0.5287 0.3957 0.1443
O ×4 at 0.7110 0.0141 0.4033
Volume 564.1 Å³ per formula unit, formation energy -13.43 eV per formula unit